Sr4CaTb2Ru2O12 polymorphs (computed, ±7 meV/atom)

1) P1, 297.6 Å³ per formula unit, relative energy 0 meV/atom; a = 5.986 Å, b = 6.177 Å, c = 8.074 Å, α = 87.8 °, β = 87.7 °, γ = 86.6 °
   Sr: 7 to 9 O at 2.36–3.35 Å
   Ca: 7 O at 2.20–2.83 Å
   Tb: 6 O at 2.14–3.16 Å
   Ru: 6 O at 1.94–2.13 Å
   O: 1 Ru at 1.94–2.13 Å, 1 Tb at 2.14–3.16 Å, 2 to 3 Sr at 2.36–3.35 Å, 0 to 1 Ca at 2.20–2.83 Å
2) P1, 293.8 Å³ per formula unit, relative energy 4 meV/atom; a = 5.760 Å, b = 6.094 Å, c = 8.394 Å, α = 85.9 °, β = 89.0 °, γ = 89.0 °
   Sr: 7 to 10 O at 2.31–3.34 Å
   Ca: 7 O at 2.22–3.14 Å
   Tb: 6 O at 2.14–2.55 Å
   Ru: 6 O at 1.94–2.14 Å
   O: 1 Ru at 1.94–2.14 Å, 1 Tb at 2.14–2.55 Å, 2 to 4 Sr at 2.31–3.34 Å, 0 to 1 Ca at 2.22–3.14 Å

---

Lowest-energy products of mixtures of solids, 0 K

Tb2S3 + Ga: no products of lower energy found
Nb2O5 + Pm2O3: no products of lower energy found
KI + Zn: no products of lower energy found
BCl3 + RhCl3: no products of lower energy found
Ho2S3 + HfS2 ⟶ Ho2HfS5   -0.17 ± 0.18 eV
SmF3 + VF5: no products of lower energy found
2 PCl5 + Os ⟶ OsCl4 + 2 PCl3   -0.05 ± 0.3 eV
Ho2O3 + Li2O: no products of lower energy found
TiBr4 + PBr3: no products of lower energy found
GaBr3 + SiBr4: no products of lower energy found

---

Tb2S3 + Cu: no products of lower energy found
ZnS + Cu: no products of lower energy found
Er2O3 + Hg: no products of lower energy found
2 SnSe + Zr ⟶ 2 Sn + ZrSe2   -60 ± 4 kcal/mol
HBr + PBr3: no products of lower energy found
PmCl3 + SnCl4: no products of lower energy found

---

TbS2 polymorphs

1) P4/nmm, 58.3 Å³ per formula unit, relative energy 77 meV/atom
   Tb: 9 S at 2.82–2.89 Å
   S: 4 Tb at 2.89 Å
   S: 5 Tb at 2.82 Å

2) P2_1/c, 59.6 Å³ per formula unit, relative energy 0 meV/atom
   Tb: 9 S at 2.75–3.04 Å
   S: 5 Tb at 2.75–3.00 Å
   S: 1 S at 2.14 Å, 4 Tb at 2.77–3.04 Å

3) Pm, 65.5 Å³ per formula unit, relative energy 167 meV/atom
   Tb: 8 S at 2.72–3.07 Å
   Tb: 8 S at 2.71–2.92 Å
   S: 4 Tb at 2.71–2.81 Å
   S: 4 Tb at 2.71–2.78 Å
   S: 1 S at 2.11 Å, 4 Tb at 2.91–3.07 Å

---

Coordination of Tb by S alone, 168 crystal sites

| neighbours | share |
| --- | --- |
| 6 | 20% |
| 7 | 13% |
| 8 | 63% |
| 9 | 3% |
| other | 1% |

---

Tb–S compounds (±0.7 kcal/mol per atom of the compound)

| compound | S per Tb | formation energy per Tb (kcal/mol) | formation energy per S (kcal/mol) |
| --- | --- | --- | --- |
| TbS | 1.00 | -106 | -106 |
| Tb5S7 | 1.40 | -132 | -94 |
| Tb2S3 | 1.50 | -138 | -92 |
| TbS2 | 2.00 | -140 | -70 |

5 TbS + 2 S -> Tb5S7: -128 ± 9 kcal/mol, or -64 per S
Tb2S3 + S -> 2 TbS2: -4 ± 5 kcal/mol, or -4 per S

---

MgTbS3 polymorphs (±0.8 kcal/mol)

A) R-3, 111.8 Å³ per formula unit, energy above the lowest 0.0 kcal/mol; a = 6.664 Å, c = 17.446 Å
   Tb (0.333, 0.667, 0.015): 6 S at 2.66–2.70 Å
   Mg (0.000, 0.000, 0.150): 6 S at 2.53–2.66 Å
   S (0.312, 0.009, 0.248): 2 Mg at 2.53–2.66 Å, 2 Tb at 2.66–2.70 Å

B) C2/m, 126.9 Å³ per formula unit, energy above the lowest 12.0 kcal/mol; a = 7.718 Å, b = 11.328 Å, c = 6.662 Å, β = 119.4 °
   Tb (0.781, 0.000, 0.250): 6 S at 2.67–2.91 Å
   Mg (0.500, 0.839, 0.500): 6 S at 2.50–2.91 Å
   S (0.576, 0.652, 0.347): 2 Mg at 2.54–2.91 Å, 2 Tb at 2.67–2.91 Å
   S (0.582, 0.000, 0.789): 2 Mg at 2.50 Å, 2 Tb at 2.68 Å

---

MgTb2S4 polymorphs (±5 kJ/mol)

a) P-1, 181.0 Å³ per formula unit, energy above the lowest 145.9 kJ/mol; a = 7.312 Å, b = 8.747 Å, c = 11.590 Å, α = 100.1 °, β = 96.6 °, γ = 91.9 °
   Tb: 5 to 6 S at 2.56–3.02 Å
   Mg: 4 to 5 S at 2.37–2.76 Å
   S: 0 to 2 Mg at 2.37–2.76 Å, 2 to 3 Tb at 2.56–3.02 Å

b) Pnma, 172.0 Å³ per formula unit, energy above the lowest 19.3 kJ/mol; a = 13.422 Å, b = 7.878 Å, c = 6.506 Å
   Tb: 6 S at 2.71–2.80 Å
   Mg: 4 S at 2.38–2.46 Å
   S: 1 Mg at 2.38–2.46 Å, 3 Tb at 2.71–2.80 Å

c) Fd-3m, 171.6 Å³ per formula unit, energy above the lowest 12.8 kJ/mol; a = 11.115 Å
   Tb: 6 S at 2.74 Å
   Mg: 4 S at 2.48 Å
   S: 1 Mg at 2.48 Å, 3 Tb at 2.74 Å

d) Pnma, 160.4 Å³ per formula unit, energy above the lowest 48.6 kJ/mol; a = 12.604 Å, b = 3.835 Å, c = 13.276 Å
   Tb: 6 S at 2.65–2.82 Å
   Mg: 5 S at 2.54–2.62 Å
   S: 0 to 3 Mg at 2.54–2.62 Å, 2 to 4 Tb at 2.65–2.82 Å

e) P1, 153.4 Å³ per formula unit, energy above the lowest 63.5 kJ/mol; a = 6.805 Å, b = 8.637 Å, c = 10.676 Å, α = 87.6 °, β = 78.8 °, γ = 85.5 °
   Tb: 7 S at 2.64–3.58 Å
   Mg: 5 S at 2.37–2.90 Å
   S: 1 to 2 Mg at 2.37–2.90 Å, 3 to 4 Tb at 2.64–3.58 Å

f) I-42d, 139.6 Å³ per formula unit, energy above the lowest 32.5 kJ/mol; a = 8.105 Å, c = 8.502 Å
   Tb: 8 S at 2.69–3.06 Å
   Mg: 4 S at 2.58 Å
   S: 1 Mg at 2.58 Å, 4 Tb at 2.69–3.06 Å

g) Cmc2_1, 150.0 Å³ per formula unit, energy above the lowest 0.0 kJ/mol; a = 3.779 Å, b = 12.424 Å, c = 12.780 Å
   Tb: 6 to 7 S at 2.69–2.99 Å
   Mg: 6 S at 2.52–2.62 Å
   S: 1 to 2 Mg at 2.52–2.62 Å, 3 to 4 Tb at 2.69–2.99 Å

h) Pca2_1, 150.6 Å³ per formula unit, energy above the lowest 0.5 kJ/mol; a = 12.609 Å, b = 7.536 Å, c = 12.678 Å
   Tb: 6 to 7 S at 2.66–2.99 Å
   Mg: 6 S at 2.52–2.72 Å
   S: 1 to 2 Mg at 2.52–2.72 Å, 3 to 4 Tb at 2.66–2.99 Å